## Mn3MP6O24 in R3 (No. 146): M = V, Cr, Fe and Co (computed, ±3 kJ/mol per atom)

| compound | a (Å) | c (Å) | volume per formula unit (Å³) | M–O distance (Å) | formation energy (kJ/mol) |
| --- | --- | --- | --- | --- | --- |
| Mn3VP6O24 | 8.068 | 21.277 | 399.8 | 1.81 | −7002 |
| Mn3CrP6O24 | 8.045 | 21.161 | 395.3 | 1.79 | −6783 |
| Mn3FeP6O24 | 7.990 | 21.292 | 392.4 | 1.84 | −6497 |
| Mn3CoP6O24 | 7.969 | 21.292 | 390.4 | 1.83 | −6304 |

* * *

## XNb3S6 in P6_322 (No. 182): X = Ti, V, Cr, Mn, Fe, Co and Ni (±0.7 kcal/mol per atom)

- TiNb3S6: a 5.734 Å, c 12.426 Å, volume per formula unit 176.9 Å³, X–S distance 2.45 Å, formation energy from the elements -330 kcal/mol
- VNb3S6: a 5.735 Å, c 12.167 Å, volume per formula unit 173.3 Å³, X–S distance 2.41 Å, formation energy from the elements -311 kcal/mol
- CrNb3S6: a 5.724 Å, c 12.083 Å, volume per formula unit 171.4 Å³, X–S distance 2.39 Å, formation energy from the elements -294 kcal/mol
- MnNb3S6: a 5.764 Å, c 12.624 Å, volume per formula unit 181.6 Å³, X–S distance 2.51 Å, formation energy from the elements -300 kcal/mol
- FeNb3S6: a 5.751 Å, c 12.198 Å, volume per formula unit 174.7 Å³, X–S distance 2.44 Å, formation energy from the elements -273 kcal/mol
- CoNb3S6: a 5.750 Å, c 11.862 Å, volume per formula unit 169.8 Å³, X–S distance 2.39 Å, formation energy from the elements -272 kcal/mol
- NiNb3S6: a 5.743 Å, c 11.856 Å, volume per formula unit 169.3 Å³, X–S distance 2.38 Å, formation energy from the elements -270 kcal/mol

* * *

## XNb3Se6 in P6_322 (No. 182): X = Ti, V, Cr, Mn, Fe, Co and Ni

- TiNb3Se6: a 5.982 Å, c 12.938 Å, formation energy -266 kcal/mol
- VNb3Se6: a 5.983 Å, c 12.703 Å, formation energy -248 kcal/mol
- CrNb3Se6: a 5.973 Å, c 12.664 Å, formation energy -232 kcal/mol
- MnNb3Se6: a 6.004 Å, c 13.151 Å, formation energy -243 kcal/mol
- FeNb3Se6: a 5.990 Å, c 12.727 Å, formation energy -216 kcal/mol
- CoNb3Se6: a 5.985 Å, c 12.427 Å, formation energy -216 kcal/mol
- NiNb3Se6: a 5.979 Å, c 12.393 Å, formation energy -215 kcal/mol

* * *

## Nd3RAlS7 in P6_3 (No. 173): R = Mn, Fe, Co and Ni (±3 kJ/mol per atom)

| compound | a (Å) | c (Å) | formation energy from the elements (kJ/mol) |
| --- | --- | --- | --- |
| Nd3MnAlS7 | 9.914 | 6.026 | −2321 |
| Nd3FeAlS7 | 9.869 | 6.001 | −2204 |
| Nd3CoAlS7 | 9.828 | 6.010 | −2184 |
| Nd3NiAlS7 | 9.766 | 6.090 | −2191 |